Crystal structures (calculated, ±0.05 eV per atom)

### AuV3N
Space group Pm-3m (No. 221), 5 atoms in the conventional cell
Cell: a = 3.958 Å
V ×3 at 0.0000 0.5000 0.0000; neighbours 2 N at 1.98 Å, 4 Au at 2.80 Å, 8 V at 2.80 Å
Au ×1 at 0.5000 0.5000 0.5000; neighbours 12 V at 2.80 Å
N ×1 at 0.0000 0.0000 0.0000; neighbours 6 V at 1.98 Å
Volume 62.0 Å³ per formula unit, formation energy -3.31 eV per formula unit

---

### NaAu2
Space group Fd-3m (No. 227), 24 atoms in the conventional cell, origin choice 2
Cell: a = 7.779 Å
Na ×8 at 0.6250 0.6250 0.1250; neighbours 12 Au at 3.22 Å, 4 Na at 3.37 Å
Au ×16 at 0.7500 0.0000 0.2500; neighbours 6 Au at 2.75 Å, 6 Na at 3.22 Å
Volume 58.8 Å³ per formula unit, formation energy -0.72 eV per formula unit

---

### Na4Au
Space group P-1 (No. 2), 10 atoms in the conventional cell
Cell: a = 6.845 Å, b = 6.956 Å, c = 7.451 Å, α = 117.01 °, β = 98.95 °, γ = 97.53 °
Na ×2 at 0.6847 0.2211 0.5578; neighbours 2 Au at 2.95–2.97 Å, 12 Na at 3.39–4.12 Å
Na ×2 at 0.1336 0.2675 0.4019; neighbours 2 Au at 2.94–2.97 Å, 9 Na at 3.32–4.08 Å
Na ×2 at 0.2529 0.3432 0.8992; neighbours 2 Au at 2.99–3.20 Å, 11 Na at 3.44–4.12 Å
Na ×2 at 0.2837 0.8957 0.0099; neighbours 2 Au at 2.95–3.13 Å, 10 Na at 3.18–4.11 Å
Au ×2 at 0.4911 0.6057 0.7110; neighbours 1 Au at 2.83 Å, 8 Na at 2.94–3.20 Å
Volume 151.9 Å³ per formula unit, formation energy -0.31 eV per formula unit

---

### NaAu3
Space group P6_3/mmc (No. 194), 8 atoms in the conventional cell
Cell: a = 5.677 Å, c = 4.889 Å
Na ×2 at 0.3333 0.6667 0.7500; neighbours 12 Au at 2.84–2.94 Å, 6 Na at 4.09 Å
Au ×6 at 0.1663 0.3327 0.2500; neighbours 8 Au at 2.83–2.94 Å, 4 Na at 2.84–2.94 Å
Volume 68.2 Å³ per formula unit, formation energy -0.41 eV per formula unit

---

### NaAu3
Space group I4/mmm (No. 139), 8 atoms in the conventional cell
Cell: a = 4.010 Å, c = 8.478 Å
Na ×2 at 0.5000 0.5000 0.5000; neighbours 12 Au at 2.84–2.92 Å, 4 Na at 4.01 Å
Au ×4 at 0.0000 0.5000 0.2500; neighbours 8 Au at 2.84–2.92 Å, 4 Na at 2.92 Å
Au ×2 at 0.5000 0.5000 0.0000; neighbours 4 Na at 2.84 Å, 8 Au at 2.92 Å
Volume 68.2 Å³ per formula unit, formation energy -0.43 eV per formula unit

---

### NaAu2O4
Space group P4_2/mmc (No. 131), 14 atoms in the conventional cell
Cell: a = 6.019 Å, c = 5.501 Å
Na ×2 at 0.0000 0.5000 0.0000; neighbours 8 O at 2.54 Å
Au ×4 at 0.5000 0.2659 0.0000; neighbours 4 O at 1.98 Å
O ×8 at 0.7362 0.7362 0.2500; neighbours 2 Au at 1.98 Å, 2 Na at 2.54 Å
Volume 99.6 Å³ per formula unit, formation energy -1.90 eV per formula unit

---

### NaAuO2
Space group C2/m (No. 12), 8 atoms in the conventional cell
Cell: a = 6.482 Å, b = 2.992 Å, c = 6.134 Å, β = 118.27 °
Na ×2 at 0.0000 0.5000 0.0000; neighbours 6 O at 2.38–2.41 Å
Au ×2 at 0.0000 0.5000 0.5000; neighbours 4 O at 2.00 Å
O ×4 at 0.0869 0.0000 0.7455; neighbours 2 Au at 2.00 Å, 3 Na at 2.38–2.41 Å
Volume 52.4 Å³ per formula unit, formation energy -3.50 eV per formula unit

---

### RbNa2AuO2
Space group Pnnm (No. 58), 12 atoms in the conventional cell
Cell: a = 5.568 Å, b = 9.921 Å, c = 4.032 Å
Rb ×2 at 0.0000 0.0000 0.5000; neighbours 6 O at 2.97–3.63 Å
Na ×4 at 0.5715 0.2289 0.5000; neighbours 3 O at 2.23–2.30 Å
Au ×2 at 0.5000 0.0000 0.0000; neighbours 2 O at 2.00 Å
O ×4 at 0.2260 0.3429 0.5000; neighbours 1 Au at 2.00 Å, 3 Na at 2.23–2.30 Å, 3 Rb at 2.97–3.63 Å
Volume 111.4 Å³ per formula unit, formation energy -7.15 eV per formula unit

* * *

Crystal structures (±0.7 kcal/mol per atom)

### NaAuS4O14
Space group P2_1/c (No. 14), 40 atoms in the conventional cell
Cell: a = 5.329 Å, b = 11.920 Å, c = 9.738 Å, β = 114.28 °
Na ×2 at 0.0000 0.5000 0.5000; neighbours 6 O at 2.32–2.34 Å
Au ×2 at 0.5000 0.0000 0.5000; neighbours 4 O at 1.97 Å
S ×4 at 0.7220 0.0372 0.2607; neighbours 4 O at 1.42–1.61 Å
S ×4 at 0.6454 0.2266 0.4170; neighbours 4 O at 1.41–1.64 Å
O ×4 at 0.9443 0.0035 0.2259; neighbours 1 S at 1.42 Å, 1 Na at 2.34 Å
O ×4 at 0.8201 0.1569 0.3405; neighbours 2 S at 1.61–1.64 Å
O ×4 at 0.3712 0.2372 0.3087; neighbours 1 S at 1.41 Å
O ×4 at 0.7243 0.9626 0.3877; neighbours 1 S at 1.52 Å, 1 Au at 1.97 Å
O ×4 at 0.4553 0.0498 0.1440; neighbours 1 S at 1.42 Å, 1 Na at 2.33 Å
O ×4 at 0.6707 0.1505 0.5476; neighbours 1 S at 1.52 Å, 1 Au at 1.98 Å
O ×4 at 0.8134 0.3216 0.4771; neighbours 1 S at 1.41 Å, 1 Na at 2.32 Å
Volume 281.9 Å³ per formula unit, formation energy -606 kcal/mol

### Na5AuTe2O28
Space group P1 (No. 1), 36 atoms in the conventional cell
Cell: a = 4.629 Å, b = 8.471 Å, c = 12.846 Å, α = 90.13 °, β = 90.06 °, γ = 100.99 °
Na ×1 at 0.8710 0.2418 0.7311; neighbours 6 O at 2.23–2.72 Å
Na ×1 at 0.2182 0.7769 0.2799; neighbours 7 O at 2.26–3.05 Å
Na ×1 at 0.2902 0.6181 0.0591; neighbours 8 O at 2.33–3.02 Å
Na ×1 at 0.6880 0.3825 0.9409; neighbours 8 O at 2.34–2.93 Å
Na ×1 at 0.2828 0.9980 0.5541; neighbours 6 O at 2.33–2.73 Å
Te ×1 at 0.2976 0.2131 0.1965; neighbours 6 O at 1.93–2.17 Å
Te ×1 at 0.6994 0.7935 0.8024; neighbours 6 O at 1.93–2.13 Å
Au ×1 at 0.9954 0.0024 0.9994; neighbours 4 O at 2.03–2.05 Å
O ×1 at 0.3754 0.1505 0.3372; neighbours 1 O at 1.45 Å, 1 Te at 1.94 Å
O ×1 at 0.6388 0.8543 0.6601; neighbours 1 O at 1.47 Å, 1 Te at 1.93 Å, 1 Na at 2.61 Å
O ×1 at 0.2066 0.0000 0.3748; neighbours 1 O at 1.45 Å, 2 Na at 2.26–2.33 Å
O ×1 at 0.7894 0.0143 0.6264; neighbours 1 O at 1.47 Å, 3 Na at 2.32–2.50 Å
O ×1 at 0.8757 0.1842 0.2299; neighbours 1 O at 1.46 Å, 1 Te at 1.97 Å
O ×1 at 0.1186 0.8220 0.7641; neighbours 1 O at 1.46 Å, 1 Te at 1.97 Å
O ×1 at 0.1702 0.9671 0.1407; neighbours 1 O at 1.42 Å, 1 Au at 2.03 Å, 1 Te at 2.17 Å, 1 Na at 2.45 Å
O ×1 at 0.8251 0.0352 0.8555; neighbours 1 O at 1.43 Å, 1 Au at 2.05 Å, 1 Te at 2.13 Å, 1 Na at 2.35 Å
O ×1 at 0.6867 0.6980 0.3558; neighbours 1 O at 1.20 Å, 2 Na at 2.58–2.61 Å
O ×1 at 0.3727 0.2993 0.6382; neighbours 1 O at 1.20 Å, 3 Na at 2.58–2.73 Å
O ×1 at 0.7026 0.2178 0.1404; neighbours 1 O at 1.46 Å, 1 Te at 2.00 Å, 1 Na at 2.93 Å
O ×1 at 0.2934 0.7915 0.8537; neighbours 1 O at 1.46 Å, 1 Te at 1.99 Å, 1 Na at 3.02 Å
O ×1 at 0.6128 0.5694 0.3975; neighbours 1 O at 1.20 Å
O ×1 at 0.4530 0.4188 0.5872; neighbours 1 O at 1.20 Å
O ×1 at 0.8865 0.2485 0.4850; neighbours 1 O at 1.21 Å
O ×1 at 0.1622 0.7041 0.5119; neighbours 1 O at 1.21 Å, 2 Na at 2.50–3.05 Å
O ×1 at 0.8089 0.6432 0.0146; neighbours 1 O at 1.42 Å, 3 Na at 2.35–2.44 Å
O ×1 at 0.1715 0.3572 0.9805; neighbours 1 O at 1.42 Å, 3 Na at 2.34–2.41 Å
O ×1 at 0.0184 0.6176 0.5749; neighbours 1 O at 1.21 Å
O ×1 at 0.9964 0.3521 0.4251; neighbours 1 O at 1.21 Å
O ×1 at 0.4032 0.4446 0.2057; neighbours 1 O at 1.45 Å, 1 Te at 1.93 Å, 1 Na at 2.51 Å
O ×1 at 0.5951 0.5632 0.7872; neighbours 1 O at 1.45 Å, 1 Te at 1.93 Å, 1 Na at 2.59 Å
O ×1 at 0.5833 0.1175 0.8625; neighbours 1 O at 1.43 Å, 2 Na at 2.28–2.42 Å
O ×1 at 0.4122 0.8887 0.1274; neighbours 1 O at 1.42 Å, 2 Na at 2.29–2.42 Å
O ×1 at 0.2398 0.2214 0.0327; neighbours 1 O at 1.42 Å, 1 Au at 2.03 Å, 1 Te at 2.12 Å, 1 Na at 2.55 Å
O ×1 at 0.7513 0.7820 0.9633; neighbours 1 O at 1.42 Å, 1 Au at 2.04 Å, 1 Te at 2.09 Å, 1 Na at 2.62 Å
O ×1 at 0.8560 0.4924 0.7801; neighbours 1 O at 1.45 Å, 2 Na at 2.23–2.34 Å
O ×1 at 0.1514 0.5189 0.2242; neighbours 1 O at 1.45 Å, 2 Na at 2.26–2.33 Å
Volume 494.6 Å³ per formula unit, formation energy -233 kcal/mol